## Crystal structure (calculated, from a machine-learned potential, ±0.03 eV/atom)

Tl2Ba2MgTi3O10
Space group P1 (No. 1), 18 atoms in the conventional cell
Cell: a = 3.934 Å, b = 4.026 Å, c = 16.568 Å, α = 83.93 °, β = 85.11 °, γ = 89.97 °
Ba ×1 at 0.8499 0.2840 0.7571; neighbours 10 O at 2.63–3.07 Å
Ba ×1 at 0.2196 0.4961 0.2571; neighbours 9 O at 2.63–2.98 Å
Mg ×1 at 0.3969 0.8311 0.6347; neighbours 3 O at 1.94–2.02 Å
Ti ×1 at 0.7903 0.0448 0.1409; neighbours 6 O at 1.75–2.18 Å
Ti ×1 at 0.3072 0.7632 0.8735; neighbours 6 O at 1.76–2.28 Å
Ti ×1 at 0.7478 0.5653 0.0065; neighbours 6 O at 1.78–2.27 Å
Tl ×1 at 0.1666 0.3795 0.5266; neighbours 3 O at 2.17–2.67 Å
Tl ×1 at 0.6261 0.9307 0.4100; neighbours 3 O at 2.39–2.52 Å
O ×1 at 0.7454 0.5570 0.1252; neighbours 3 Ti at 1.96–2.06 Å, 2 Ba at 2.87–2.98 Å
O ×1 at 0.7004 0.9993 0.2564; neighbours 1 Ti at 1.91 Å, 1 Tl at 2.52 Å, 4 Ba at 2.75–2.88 Å
O ×1 at 0.2336 0.0452 0.1461; neighbours 2 Ti at 1.75–2.18 Å, 2 Ba at 2.71 Å
O ×1 at 0.9549 0.4311 0.4092; neighbours 3 Tl at 2.17–2.39 Å, 1 Ba at 2.63 Å
O ×1 at 0.2711 0.6312 0.9890; neighbours 3 Ti at 1.92–2.07 Å
O ×1 at 0.8044 0.6946 0.8844; neighbours 3 Ti at 1.99–2.03 Å, 2 Ba at 2.81–3.00 Å
O ×1 at 0.3512 0.7628 0.7531; neighbours 1 Mg at 1.94 Å, 1 Ti at 1.99 Å, 4 Ba at 2.75–2.88 Å
O ×1 at 0.3115 0.2024 0.8634; neighbours 2 Ti at 1.76–2.28 Å, 2 Ba at 2.63 Å
O ×1 at 0.8955 0.8433 0.6164; neighbours 2 Mg at 1.96–2.02 Å, 2 Tl at 2.66–2.67 Å, 2 Ba at 3.06 Å
O ×1 at 0.7607 0.1208 0.0202; neighbours 3 Ti at 1.78–2.27 Å
Volume 260.0 Å³ per formula unit, formation energy -2.671 eV/atom

* * *

## Crystal structures (±5 kJ/mol per atom)

### Sr5Mo2N7
Space group P-1 (No. 2), 28 atoms in the conventional cell
Cell: a = 6.419 Å, b = 9.211 Å, c = 9.273 Å, α = 64.78 °, β = 83.05 °, γ = 89.66 °
Sr ×2 at 0.1523 0.4104 0.3271; neighbours 7 N at 2.56–3.28 Å
Sr ×2 at 0.7348 0.0099 0.5657; neighbours 6 N at 2.56–3.30 Å
Sr ×2 at 0.2932 0.5843 0.8519; neighbours 6 N at 2.58–2.87 Å
Sr ×2 at 0.5967 0.2095 0.9241; neighbours 6 N at 2.54–3.34 Å
Sr ×2 at 0.1077 0.1565 0.7623; neighbours 7 N at 2.59–3.27 Å
Mo ×2 at 0.4207 0.6429 0.4753; neighbours 4 N at 1.83–2.03 Å, 1 Mo at 2.69 Å
Mo ×2 at 0.8822 0.7851 0.9121; neighbours 4 N at 1.86–1.88 Å
N ×2 at 0.4599 0.4449 0.6790; neighbours 2 Mo at 2.00–2.03 Å, 4 Sr at 2.59–3.27 Å
N ×2 at 0.8487 0.2992 0.5574; neighbours 1 Mo at 1.83 Å, 5 Sr at 2.56–3.34 Å
N ×2 at 0.5883 0.8075 0.4693; neighbours 1 Mo at 1.84 Å, 4 Sr at 2.61–2.80 Å
N ×2 at 0.0544 0.8635 0.7149; neighbours 1 Mo at 1.87 Å, 5 Sr at 2.56–3.05 Å
N ×2 at 0.7696 0.9508 0.9561; neighbours 1 Mo at 1.86 Å, 4 Sr at 2.54–2.78 Å
N ×2 at 0.6504 0.6724 0.8969; neighbours 1 Mo at 1.87 Å, 5 Sr at 2.58–3.30 Å
N ×2 at 0.0335 0.6532 0.0779; neighbours 1 Mo at 1.88 Å, 5 Sr at 2.63–2.85 Å
Volume 245.9 Å³ per formula unit, formation energy -1282 kJ/mol

### Na3Zn3HfPS5O24
Space group P1 (No. 1), 111 atoms in the conventional cell
Cell: a = 8.667 Å, b = 8.675 Å, c = 21.931 Å, α = 90.09 °, β = 90.18 °, γ = 119.87 °
Na: neighbours 6 to 8 O at 2.27–2.95 Å
Hf: neighbours 6 O at 1.94–2.14 Å
Zn: neighbours 5 to 6 O at 1.91–2.25 Å
P: neighbours 4 O at 1.50–1.58 Å
S: neighbours 4 O at 1.44–1.51 Å
O: neighbours 0 to 1 S at 1.44–1.51 Å, 0 to 1 Zn at 1.91–2.25 Å, 0 to 2 Na at 2.27–2.95 Å, 0 to 1 P at 1.50–1.58 Å, 0 to 1 Hf at 1.94–2.14 Å
Volume 476.6 Å³ per formula unit, formation energy -7343 kJ/mol

### Na18Ca20Nb4Si3S33O144
Space group P1 (No. 1), 222 atoms in the conventional cell
Cell: a = 8.901 Å, b = 15.404 Å, c = 22.943 Å, α = 89.82 °, β = 89.91 °, γ = 88.97 °
Na: neighbours 4 to 8 O at 2.21–3.01 Å
Ca: neighbours 6 to 8 O at 2.18–3.00 Å
Nb: neighbours 6 O at 1.77–2.12 Å
Si: neighbours 4 O at 1.56–1.78 Å
S: neighbours 4 O at 1.43–1.55 Å
O: neighbours 0 to 1 S at 1.43–1.55 Å, 0 to 2 Ca at 2.18–3.00 Å, 0 to 3 Na at 2.21–3.01 Å, 0 to 1 Nb at 1.77–2.12 Å, 0 to 1 Si at 1.56–1.78 Å
Volume 3145.2 Å³ per formula unit, formation energy -49139 kJ/mol

### Na2CaC2O3
Space group P6_3/mmc (No. 194), 16 atoms in the conventional cell
Cell: a = 4.977 Å, c = 10.486 Å
Na ×4 at 0.6667 0.3333 0.0807; neighbours 3 O at 2.38 Å
Ca ×2 at 0.0000 0.0000 0.7500; neighbours 6 O at 2.49 Å, 2 C at 2.62 Å
C ×2 at 0.6667 0.3333 0.7500; neighbours 3 O at 1.29 Å
C ×2 at 0.0000 0.0000 0.0000; neighbours 2 Ca at 2.62 Å
O ×6 at 0.9650 0.4825 0.7500; neighbours 1 C at 1.29 Å, 2 Na at 2.38 Å, 2 Ca at 2.49 Å
Volume 112.5 Å³ per formula unit, formation energy -844 kJ/mol

### Li3VCPO7
Space group P1 (No. 1), 52 atoms in the conventional cell
Cell: a = 6.498 Å, b = 8.352 Å, c = 9.822 Å, α = 94.15 °, β = 90.76 °, γ = 95.03 °
Li ×1 at 0.6995 0.9326 0.3660; neighbours 4 O at 1.89–2.10 Å
Li ×1 at 0.7252 0.9057 0.8810; neighbours 3 O at 1.90–2.02 Å
Li ×1 at 0.5705 0.6930 0.1168; neighbours 4 O at 2.00–2.14 Å
Li ×1 at 0.9820 0.7356 0.6369; neighbours 4 O at 1.94–2.13 Å
Li ×1 at 0.5801 0.6993 0.6102; neighbours 4 O at 1.93–2.11 Å
Li ×1 at 0.7458 0.3466 0.0999; neighbours 6 O at 1.99–2.44 Å
Li ×1 at 0.4933 0.2736 0.3111; neighbours 5 O at 1.96–2.32 Å
Li ×1 at 0.0437 0.2789 0.3770; neighbours 3 O at 1.90–1.99 Å
Li ×1 at 0.4408 0.2967 0.8957; neighbours 4 O at 1.95–2.13 Å
Li ×1 at 0.9747 0.2704 0.8854; neighbours 5 O at 2.00–2.24 Å
Li ×1 at 0.2344 0.1142 0.1034; neighbours 4 O at 2.00–2.17 Å
Li ×1 at 0.2853 0.0814 0.6346; neighbours 4 O at 1.90–2.29 Å
V ×1 at 0.0258 0.7489 0.1130; neighbours 6 O at 2.07–2.28 Å, 1 V at 2.74 Å
V ×1 at 0.2699 0.6741 0.4098; neighbours 6 O at 2.06–2.26 Å
V ×1 at 0.2518 0.6636 0.8899; neighbours 6 O at 2.06–2.21 Å, 1 V at 2.74 Å
V ×1 at 0.7470 0.3232 0.5957; neighbours 6 O at 2.09–2.18 Å
P ×1 at 0.7689 0.5930 0.3619; neighbours 4 O at 1.53–1.55 Å
P ×1 at 0.7424 0.5769 0.8542; neighbours 4 O at 1.51–1.55 Å
P ×1 at 0.2379 0.4172 0.1456; neighbours 4 O at 1.52–1.55 Å
P ×1 at 0.2564 0.4068 0.6458; neighbours 4 O at 1.53–1.55 Å
C ×1 at 0.2434 0.9691 0.3513; neighbours 3 O at 1.27–1.30 Å
C ×1 at 0.2288 0.9630 0.8624; neighbours 3 O at 1.26–1.31 Å
C ×1 at 0.7265 0.0328 0.1387; neighbours 3 O at 1.26–1.32 Å
C ×1 at 0.7681 0.0325 0.6507; neighbours 3 O at 1.28 Å
O ×1 at 0.2790 0.9395 0.4746; neighbours 1 C at 1.28 Å, 1 Li at 1.90 Å, 1 V at 2.26 Å
O ×1 at 0.7722 0.8860 0.1602; neighbours 1 C at 1.32 Å, 2 Li at 2.00–2.10 Å, 1 V at 2.13 Å
O ×1 at 0.2339 0.9100 0.9843; neighbours 1 C at 1.31 Å, 1 Li at 2.00 Å, 2 V at 2.21–2.28 Å
O ×1 at 0.2374 0.8445 0.2634; neighbours 1 C at 1.30 Å, 2 V at 2.07–2.12 Å
O ×1 at 0.7645 0.8859 0.6831; neighbours 1 C at 1.29 Å, 3 Li at 1.96–2.01 Å
O ×1 at 0.2280 0.8601 0.7587; neighbours 1 C at 1.28 Å, 2 Li at 2.13–2.29 Å, 1 V at 2.17 Å
O ×1 at 0.9572 0.6742 0.4422; neighbours 1 P at 1.53 Å, 1 Li at 1.94 Å, 1 V at 2.06 Å
O ×1 at 0.5937 0.7031 0.3963; neighbours 1 P at 1.55 Å, 2 Li at 2.02–2.11 Å, 1 V at 2.10 Å
O ×1 at 0.9382 0.6767 0.9127; neighbours 1 P at 1.54 Å, 2 V at 2.06 Å
O ×1 at 0.5720 0.6868 0.8988; neighbours 1 P at 1.55 Å, 2 Li at 2.02–2.14 Å, 1 V at 2.07 Å
O ×1 at 0.2668 0.5859 0.0879; neighbours 1 P at 1.55 Å, 2 V at 2.10–2.17 Å, 1 Li at 2.10 Å
O ×1 at 0.8038 0.5843 0.2059; neighbours 1 P at 1.55 Å, 2 Li at 2.05–2.17 Å, 1 V at 2.16 Å
O ×1 at 0.3146 0.5755 0.5981; neighbours 1 P at 1.53 Å, 1 Li at 1.93 Å, 1 V at 2.11 Å
O ×1 at 0.7609 0.5608 0.6981; neighbours 1 P at 1.54 Å, 2 Li at 1.96–2.08 Å, 1 V at 2.15 Å
O ×1 at 0.2312 0.4437 0.3018; neighbours 1 P at 1.54 Å, 2 Li at 1.95–2.32 Å, 1 V at 2.12 Å
O ×1 at 0.7128 0.4215 0.4028; neighbours 1 P at 1.53 Å, 1 Li at 1.97 Å, 1 V at 2.14 Å
O ×1 at 0.2174 0.4272 0.8015; neighbours 1 P at 1.55 Å, 1 V at 2.09 Å, 2 Li at 2.13–2.17 Å
O ×1 at 0.7137 0.4136 0.9112; neighbours 1 P at 1.51 Å, 3 Li at 1.95–2.17 Å
O ×1 at 0.0473 0.3149 0.0872; neighbours 1 P at 1.52 Å, 3 Li at 2.00–2.17 Å
O ×1 at 0.4241 0.3221 0.1087; neighbours 1 P at 1.54 Å, 4 Li at 2.04–2.11 Å
O ×1 at 0.4280 0.2930 0.6237; neighbours 1 P at 1.53 Å, 1 Li at 1.93 Å, 1 V at 2.09 Å
O ×1 at 0.0653 0.3250 0.5692; neighbours 1 P at 1.53 Å, 1 Li at 1.90 Å, 1 V at 2.09 Å
O ×1 at 0.6895 0.1224 0.2445; neighbours 1 C at 1.27 Å, 3 Li at 1.96–2.44 Å
O ×1 at 0.2206 0.1077 0.3108; neighbours 1 C at 1.27 Å, 3 Li at 1.99–2.15 Å
O ×1 at 0.7873 0.1485 0.7439; neighbours 1 C at 1.28 Å, 1 Li at 2.00 Å, 1 V at 2.16 Å
O ×1 at 0.7197 0.0773 0.0188; neighbours 1 C at 1.26 Å, 2 Li at 1.90–2.32 Å
O ×1 at 0.2327 0.1122 0.8476; neighbours 1 C at 1.26 Å, 3 Li at 1.98–2.24 Å
O ×1 at 0.7463 0.0688 0.5272; neighbours 1 C at 1.28 Å, 1 Li at 1.89 Å, 1 V at 2.18 Å
Volume 132.4 Å³ per formula unit, formation energy -2901 kJ/mol

### GdCo4Si
Space group P-6m2 (No. 187), 6 atoms in the conventional cell
Cell: a = 5.074 Å, c = 3.732 Å
Gd ×1 at 0.3333 0.6667 0.5000; neighbours 15 Co at 2.93–3.15 Å, 3 Si at 2.93 Å, 2 Gd at 3.73 Å
Co ×1 at 0.0000 0.0000 0.5000; neighbours 6 Co at 2.37 Å, 3 Gd at 2.93 Å, 3 Si at 2.93 Å
Co ×3 at 0.3343 0.1672 0.0000; neighbours 2 Si at 2.37 Å, 6 Co at 2.37–2.54 Å, 4 Gd at 3.15 Å
Si ×1 at 0.6667 0.3333 0.5000; neighbours 9 Co at 2.37–2.93 Å, 3 Gd at 2.93 Å
Volume 83.2 Å³ per formula unit, formation energy -185 kJ/mol

### BaThF6
Space group P-6m2 (No. 187), 8 atoms in the conventional cell
Cell: a = 4.204 Å, c = 7.698 Å
Ba ×1 at 0.6667 0.3333 0.0000; neighbours 11 F at 2.43–2.94 Å
Th ×1 at 0.3333 0.6667 0.5000; neighbours 11 F at 2.19–2.68 Å
F ×1 at 0.0000 0.0000 0.0000; neighbours 3 Ba at 2.43 Å
F ×1 at 0.0000 0.0000 0.5000; neighbours 3 Th at 2.43 Å
F ×2 at 0.6667 0.3333 0.3530; neighbours 3 Th at 2.68 Å, 1 Ba at 2.72 Å
F ×2 at 0.3333 0.6667 0.2152; neighbours 1 Th at 2.19 Å, 3 Ba at 2.94 Å
Volume 117.8 Å³ per formula unit, formation energy -3283 kJ/mol

### Li7Fe4P8O28
Space group P-1 (No. 2), 94 atoms in the conventional cell
Cell: a = 9.678 Å, b = 9.721 Å, c = 10.887 Å, α = 78.14 °, β = 89.72 °, γ = 89.87 °
Li ×2 at 0.7231 0.1143 0.5476; neighbours 5 O at 1.92–2.25 Å
Li ×2 at 0.4027 0.1869 0.4439; neighbours 4 O at 1.87–2.02 Å
Li ×2 at 0.1071 0.0865 0.9692; neighbours 4 O at 1.87–1.96 Å
Li ×2 at 0.9047 0.3489 0.0456; neighbours 4 O at 1.91–2.21 Å
Li ×2 at 0.4097 0.1537 0.9559; neighbours 5 O at 1.91–2.35 Å
Li ×2 at 0.6041 0.4097 0.0303; neighbours 4 O at 1.86–1.97 Å
Li ×2 at 0.9562 0.3782 0.4990; neighbours 4 O at 1.86–2.01 Å
Fe ×2 at 0.9268 0.1975 0.3267; neighbours 6 O at 2.07–2.17 Å
Fe ×2 at 0.2128 0.2524 0.1788; neighbours 5 O at 2.03–2.22 Å
Fe ×2 at 0.7118 0.2498 0.8199; neighbours 5 O at 2.03–2.25 Å
Fe ×2 at 0.4233 0.3009 0.6684; neighbours 6 O at 1.94–2.09 Å
P ×2 at 0.4536 0.0232 0.2436; neighbours 4 O at 1.50–1.60 Å
P ×2 at 0.7047 0.1170 0.1116; neighbours 4 O at 1.49–1.60 Å
P ×2 at 0.9253 0.0627 0.7606; neighbours 4 O at 1.50–1.59 Å
P ×2 at 0.1482 0.1254 0.5767; neighbours 4 O at 1.50–1.60 Å
P ×2 at 0.6460 0.3776 0.4258; neighbours 4 O at 1.51–1.60 Å
P ×2 at 0.4278 0.4380 0.2429; neighbours 4 O at 1.49–1.60 Å
P ×2 at 0.0441 0.5220 0.2440; neighbours 4 O at 1.49–1.61 Å
P ×2 at 0.2103 0.3821 0.8860; neighbours 4 O at 1.49–1.58 Å
O ×2 at 0.4077 0.0259 0.3745; neighbours 1 P at 1.50 Å, 2 Li at 1.87–1.92 Å
O ×2 at 0.8353 0.0243 0.4401; neighbours 1 P at 1.51 Å, 1 Li at 1.93 Å, 1 Fe at 2.07 Å
O ×2 at 0.0895 0.0849 0.2653; neighbours 1 P at 1.53 Å, 2 Fe at 2.08–2.10 Å
O ×2 at 0.6009 0.0984 0.2291; neighbours 2 P at 1.60 Å
O ×2 at 0.3645 0.1070 0.1408; neighbours 1 P at 1.51 Å, 1 Li at 2.02 Å, 1 Fe at 2.13 Å
O ×2 at 0.8312 0.1841 0.1549; neighbours 1 P at 1.51 Å, 1 Li at 1.92 Å, 1 Fe at 2.12 Å
O ×2 at 0.6342 0.2187 0.0011; neighbours 1 P at 1.55 Å, 2 Li at 1.97–2.35 Å, 1 Fe at 2.07 Å
O ×2 at 0.2765 0.0253 0.9167; neighbours 1 P at 1.49 Å, 2 Li at 1.87–1.91 Å
O ×2 at 0.0731 0.1195 0.7087; neighbours 2 P at 1.59 Å
O ×2 at 0.9281 0.0693 0.8967; neighbours 1 P at 1.50 Å, 2 Li at 1.91–1.93 Å
O ×2 at 0.5258 0.1292 0.7772; neighbours 1 P at 1.56 Å, 2 Fe at 2.09–2.25 Å, 1 Li at 2.30 Å
O ×2 at 0.2901 0.1882 0.5931; neighbours 1 P at 1.53 Å, 1 Li at 1.95 Å, 1 Fe at 1.98 Å
O ×2 at 0.8148 0.1619 0.6926; neighbours 1 P at 1.53 Å, 1 Li at 1.95 Å, 1 Fe at 2.03 Å
O ×2 at 0.0598 0.2156 0.4788; neighbours 1 P at 1.50 Å, 1 Li at 1.92 Å, 1 Fe at 2.14 Å
O ×2 at 0.5563 0.2791 0.5224; neighbours 1 P at 1.54 Å, 2 Li at 2.02–2.25 Å, 1 Fe at 2.08 Å
O ×2 at 0.3214 0.3325 0.3076; neighbours 1 P at 1.52 Å, 1 Li at 1.99 Å, 1 Fe at 2.03 Å
O ×2 at 0.7872 0.3138 0.4201; neighbours 1 P at 1.51 Å, 2 Li at 2.01–2.23 Å, 1 Fe at 2.14 Å
O ×2 at 0.0279 0.3766 0.2094; neighbours 1 P at 1.54 Å, 2 Fe at 2.17–2.22 Å, 1 Li at 2.21 Å
O ×2 at 0.5749 0.3766 0.2938; neighbours 2 P at 1.60 Å
O ×2 at 0.4315 0.4409 0.1054; neighbours 1 P at 1.49 Å, 2 Li at 1.88–1.91 Å
O ×2 at 0.7682 0.4782 0.0814; neighbours 1 P at 1.49 Å, 2 Li at 1.86–1.91 Å
O ×2 at 0.1480 0.2754 0.9964; neighbours 1 P at 1.54 Å, 1 Li at 1.96 Å, 1 Fe at 2.05 Å
O ×2 at 0.3373 0.3187 0.8340; neighbours 1 P at 1.53 Å, 1 Li at 1.99 Å, 1 Fe at 2.02 Å
O ×2 at 0.1044 0.4014 0.7739; neighbours 2 P at 1.58–1.61 Å
O ×2 at 0.5841 0.4152 0.7254; neighbours 1 P at 1.54 Å, 2 Fe at 2.08–2.12 Å
O ×2 at 0.8618 0.3879 0.8521; neighbours 1 P at 1.52 Å, 1 Fe at 2.06 Å, 1 Li at 2.11 Å
O ×2 at 0.3525 0.4712 0.5614; neighbours 1 P at 1.51 Å, 1 Fe at 1.94 Å
O ×2 at 0.0724 0.5157 0.3792; neighbours 1 P at 1.49 Å, 2 Li at 1.86–2.01 Å
Volume 501.2 Å³ per formula unit, formation energy -11093 kJ/mol